Crystal structures (calculated, ±1.2 kcal/mol per atom)

CoLuO3
Space group Pnma (No. 62), 20 atoms in the conventional cell
Cell: a = 5.399 Å, b = 7.252 Å, c = 5.037 Å
Lu ×4; neighbours 9 O at 2.17–3.02 Å
Co ×4; neighbours 6 O at 1.90–1.94 Å
O ×8; neighbours 2 Co at 1.93 Å, 3 Lu at 2.21–2.53 Å
O ×4; neighbours 2 Co at 1.90 Å, 3 Lu at 2.17–3.02 Å
Volume 49.3 Å³ per formula unit, formation energy -304 kcal/mol

CoLu2Te2S2O14
Space group P-1 (No. 2), 21 atoms in the conventional cell
Cell: a = 5.381 Å, b = 7.959 Å, c = 8.001 Å, α = 112.74 °, β = 96.65 °, γ = 107.27 °
Lu ×2; neighbours 7 O at 2.19–2.47 Å
Co ×1; neighbours 6 O at 2.04–2.10 Å
Te ×2; neighbours 3 O at 1.87–1.88 Å
S ×2; neighbours 4 O at 1.47 Å
O ×2; neighbours 1 S at 1.47 Å, 1 Lu at 2.26 Å
O ×2; neighbours 1 S at 1.47 Å, 1 Lu at 2.23 Å
O ×2; neighbours 1 S at 1.48 Å, 1 Lu at 2.25 Å
O ×2; neighbours 1 S at 1.47 Å, 1 Co at 2.10 Å
O ×2; neighbours 1 Te at 1.88 Å, 1 Co at 2.04 Å, 1 Lu at 2.47 Å
O ×2; neighbours 1 Te at 1.87 Å, 1 Co at 2.08 Å, 1 Lu at 2.19 Å
O ×2; neighbours 1 Te at 1.87 Å, 2 Lu at 2.22–2.29 Å
Volume 291.2 Å³ per formula unit, formation energy -1027 kcal/mol

LuCo5P3
Space group Pnma (No. 62), 36 atoms in the conventional cell
Cell: a = 11.673 Å, b = 3.605 Å, c = 10.214 Å
Lu ×4; neighbours 6 P at 2.75–2.81 Å, 12 Co at 2.87–3.61 Å, 2 Lu at 3.60 Å
Co ×4; neighbours 5 P at 2.22–2.57 Å, 8 Co at 2.63–2.75 Å, 2 Lu at 3.22–3.61 Å
Co ×4; neighbours 4 P at 2.25–2.31 Å, 5 Co at 2.58–2.67 Å, 3 Lu at 2.87–3.11 Å
Co ×4; neighbours 4 P at 2.15–2.32 Å, 5 Co at 2.55–2.73 Å, 3 Lu at 3.03–3.12 Å
Co ×4; neighbours 4 P at 2.24–2.30 Å, 5 Co at 2.51–2.63 Å, 3 Lu at 2.95–3.06 Å
Co ×4; neighbours 4 P at 2.15–2.22 Å, 7 Co at 2.50–2.75 Å, 1 Lu at 2.91 Å
P ×4; neighbours 7 Co at 2.15–2.57 Å, 2 Lu at 2.79 Å
P ×4; neighbours 7 Co at 2.15–2.43 Å, 2 Lu at 2.75 Å
P ×4; neighbours 7 Co at 2.22–2.32 Å, 2 Lu at 2.81 Å
Volume 107.4 Å³ per formula unit, formation energy -180 kcal/mol